Crystal structure (computed, from a machine-learned potential, ±0.03 eV/atom)

Rb2ZnI4
Space group P2_1 (No. 4), 14 atoms in the conventional cell
Cell: a = 7.646 Å, b = 8.108 Å, c = 10.060 Å, β = 109.44 °
Rb ×2 at 0.7988 0.7330 0.9582; neighbours 9 I at 3.59–4.64 Å
Rb ×2 at 0.7137 0.7288 0.4184; neighbours 8 I at 3.64–4.53 Å
Zn ×2 at 0.2026 0.7605 0.7873; neighbours 4 I at 2.60–2.62 Å
I ×2 at 0.0027 0.4928 0.7315; neighbours 1 Zn at 2.61 Å, 4 Rb at 3.65–3.72 Å
I ×2 at 0.0380 0.5022 0.2809; neighbours 1 Zn at 2.62 Å, 4 Rb at 3.66–3.76 Å
I ×2 at 0.3783 0.7823 0.0592; neighbours 1 Zn at 2.62 Å, 5 Rb at 3.69–4.64 Å
I ×2 at 0.4175 0.7749 0.6345; neighbours 1 Zn at 2.60 Å, 4 Rb at 3.59–4.53 Å
Volume 294.1 Å³ per formula unit, formation energy -1.335 eV/atom